# Relaxed crystal structures (computed, from a machine-learned potential, ±5 kJ/mol per atom)

### MgCd2Ni4O8
Space group C2 (No. 5), 30 atoms in the conventional cell
Cell: a = 7.183 Å, b = 8.830 Å, c = 6.391 Å, β = 116.38 °
Mg ×2 at 0.0000 0.4801 0.5000; neighbours 4 O at 1.88–2.02 Å
Cd ×2 at 0.0000 0.0352 0.5000; neighbours 6 O at 2.38–2.51 Å
Cd ×2 at 0.0000 0.2255 0.0000; neighbours 4 O at 2.17–2.28 Å
Ni ×4 at 0.9361 0.6327 0.1567; neighbours 5 O at 1.97–2.13 Å
Ni ×4 at 0.6926 0.3750 0.1719; neighbours 5 O at 1.84–2.05 Å
O ×4 at 0.9429 0.8563 0.1857; neighbours 3 Ni at 1.84–2.05 Å, 1 Cd at 2.44 Å
O ×4 at 0.7233 0.5750 0.2937; neighbours 2 Ni at 1.90–2.13 Å, 1 Mg at 2.02 Å, 2 Cd at 2.28–2.51 Å
O ×4 at 0.7734 0.6621 0.8171; neighbours 3 Ni at 1.89–2.03 Å, 1 Cd at 2.38 Å
O ×4 at 0.9626 0.4053 0.2090; neighbours 2 Ni at 1.87–2.03 Å, 1 Mg at 1.88 Å, 1 Cd at 2.17 Å
Volume 181.6 Å³ per formula unit, formation energy -1591 kJ/mol

### RbK2RhF6
Space group Fm-3m (No. 225), 40 atoms in the conventional cell
Cell: a = 9.003 Å
K ×8 at 0.2500 0.2500 0.2500; neighbours 12 F at 3.20 Å
Rb ×4 at 0.0000 0.0000 0.0000; neighbours 6 F at 2.54 Å
Rh ×4 at 0.0000 0.5000 0.0000; neighbours 6 F at 1.96 Å
F ×24 at 0.7176 0.0000 0.0000; neighbours 1 Rh at 1.96 Å, 1 Rb at 2.54 Å, 4 K at 3.20 Å
Volume 182.4 Å³ per formula unit, formation energy -2402 kJ/mol

### W2H2O7
Space group P1 (No. 1), 22 atoms in the conventional cell
Cell: a = 6.535 Å, b = 7.324 Å, c = 7.551 Å, α = 99.45 °, β = 113.28 °, γ = 110.29 °
H ×1 at 0.8898 0.3720 0.6785; neighbours 1 O at 0.97 Å
H ×1 at 0.9531 0.7922 0.3033; neighbours 1 O at 0.98 Å
H ×1 at 0.5233 0.5414 0.5958; neighbours 1 O at 0.98 Å
H ×1 at 0.5668 0.2244 0.9946; neighbours 1 O at 0.99 Å
W ×1 at 0.2113 0.7496 0.1303; neighbours 6 O at 1.71–2.15 Å
W ×1 at 0.7388 0.9587 0.0417; neighbours 6 O at 1.77–2.25 Å
W ×1 at 0.3152 0.2944 0.2057; neighbours 6 O at 1.72–2.23 Å
W ×1 at 0.7779 0.9843 0.6425; neighbours 5 O at 1.70–2.04 Å
O ×1 at 0.8929 0.2450 0.6209; neighbours 1 H at 0.97 Å, 1 W at 1.85 Å
O ×1 at 0.9378 0.7750 0.1663; neighbours 1 H at 0.98 Å, 2 W at 1.98–2.25 Å
O ×1 at 0.6556 0.7909 0.7838; neighbours 2 W at 1.87–2.04 Å
O ×1 at 0.3482 0.0593 0.2016; neighbours 2 W at 1.81–2.01 Å
O ×1 at 0.0395 0.6696 0.8685; neighbours 1 W at 1.71 Å
O ×1 at 0.9987 0.1615 0.2690; neighbours 2 W at 1.77–2.23 Å
O ×1 at 0.5083 0.4404 0.4834; neighbours 1 H at 0.98 Å, 1 W at 1.84 Å
O ×1 at 0.5607 0.0941 0.9255; neighbours 1 H at 0.99 Å, 1 W at 1.84 Å
O ×1 at 0.9080 0.8714 0.5335; neighbours 1 W at 1.70 Å
O ×1 at 0.1817 0.5103 0.1710; neighbours 2 W at 1.79–2.06 Å
O ×1 at 0.4558 0.8794 0.4584; neighbours 2 W at 1.78–2.15 Å
O ×1 at 0.5089 0.3998 0.1091; neighbours 1 W at 1.72 Å
O ×1 at 0.9992 0.1243 0.9441; neighbours 3 W at 1.98–2.18 Å
O ×1 at 0.5285 0.8120 0.1224; neighbours 2 W at 1.81–1.99 Å
Volume 145.9 Å³ per formula unit, formation energy -1879 kJ/mol

### Rb2AgBiBr6
Space group Fm-3m (No. 225), 40 atoms in the conventional cell
Cell: a = 11.144 Å
Rb ×8 at 0.2500 0.7500 0.7500; neighbours 12 Br at 3.94 Å
Ag ×4 at 0.0000 0.0000 0.0000; neighbours 6 Br at 2.76 Å
Bi ×4 at 0.0000 0.0000 0.5000; neighbours 6 Br at 2.81 Å
Br ×24 at 0.2526 0.0000 0.5000; neighbours 1 Ag at 2.76 Å, 1 Bi at 2.81 Å, 4 Rb at 3.94 Å
Volume 345.9 Å³ per formula unit, formation energy -1138 kJ/mol

### Rb2ScAuF6
Space group Fm-3m (No. 225), 40 atoms in the conventional cell
Cell: a = 8.867 Å
Rb ×8 at 0.2500 0.7500 0.2500; neighbours 12 F at 3.14 Å
Sc ×4 at 0.0000 0.5000 0.0000; neighbours 6 F at 2.00 Å
Au ×4 at 0.0000 0.5000 0.5000
F ×24 at 0.0000 0.5000 0.2255; neighbours 1 Sc at 2.00 Å, 4 Rb at 3.14 Å
Volume 174.3 Å³ per formula unit, formation energy -2843 kJ/mol

### LiMn2B2O6
Space group P1 (No. 1), 44 atoms in the conventional cell
Cell: a = 5.232 Å, b = 8.881 Å, c = 11.052 Å, α = 112.12 °, β = 101.97 °, γ = 90.12 °
Li ×1 at 0.2949 0.1863 0.3305; neighbours 4 O at 1.87–2.09 Å
Li ×1 at 0.5935 0.4510 0.9167; neighbours 4 O at 1.92–2.16 Å
Li ×1 at 0.0831 0.9156 0.8334; neighbours 4 O at 1.84–2.07 Å
Li ×1 at 0.6611 0.7898 0.5900; neighbours 4 O at 1.91–2.08 Å
Mn ×1 at 0.0781 0.6148 0.8667; neighbours 5 O at 1.91–2.00 Å
Mn ×1 at 0.6290 0.4494 0.6134; neighbours 5 O at 2.00–2.25 Å
Mn ×1 at 0.3992 0.9069 0.1144; neighbours 5 O at 2.03–2.19 Å
Mn ×1 at 0.1768 0.0124 0.6261; neighbours 6 O at 1.90–2.67 Å
Mn ×1 at 0.8301 0.9889 0.3684; neighbours 5 O at 1.88–2.01 Å
Mn ×1 at 0.6091 0.0839 0.8824; neighbours 5 O at 2.02–2.21 Å
Mn ×1 at 0.3534 0.5405 0.3669; neighbours 5 O at 2.04–2.19 Å
Mn ×1 at 0.9145 0.3750 0.1254; neighbours 5 O at 1.89–2.01 Å
B ×1 at 0.6085 0.7500 0.8643; neighbours 3 O at 1.34–1.40 Å
B ×1 at 0.8381 0.3321 0.3617; neighbours 3 O at 1.34–1.42 Å
B ×1 at 0.1008 0.2760 0.8722; neighbours 3 O at 1.33–1.43 Å
B ×1 at 0.6366 0.1205 0.6235; neighbours 3 O at 1.32–1.41 Å
B ×1 at 0.3772 0.8793 0.3840; neighbours 3 O at 1.33–1.40 Å
B ×1 at 0.8922 0.7166 0.1156; neighbours 3 O at 1.33–1.41 Å
B ×1 at 0.1538 0.6599 0.6316; neighbours 3 O at 1.37–1.41 Å
B ×1 at 0.3818 0.2510 0.1252; neighbours 3 O at 1.35–1.39 Å
O ×1 at 0.3654 0.7834 0.8982; neighbours 1 B at 1.40 Å, 2 Mn at 2.00–2.19 Å, 1 Li at 2.07 Å
O ×1 at 0.0357 0.5546 0.6777; neighbours 1 B at 1.41 Å, 2 Mn at 1.92–2.18 Å
O ×1 at 0.9614 0.2023 0.3692; neighbours 1 B at 1.34 Å, 1 Li at 1.87 Å, 1 Mn at 2.01 Å
O ×1 at 0.6904 0.5942 0.8354; neighbours 1 B at 1.39 Å, 1 Li at 1.93 Å, 2 Mn at 1.98–2.25 Å
O ×1 at 0.6037 0.3697 0.4023; neighbours 1 B at 1.39 Å, 1 Li at 2.09 Å, 2 Mn at 2.10–2.14 Å
O ×1 at 0.2191 0.4068 0.8689; neighbours 1 B at 1.33 Å, 1 Li at 1.92 Å, 1 Mn at 2.00 Å
O ×1 at 0.2544 0.1247 0.1334; neighbours 1 B at 1.35 Å, 1 Li at 2.00 Å, 1 Mn at 2.03 Å
O ×1 at 0.5027 0.2480 0.6325; neighbours 1 B at 1.32 Å, 2 Mn at 2.00–2.67 Å
O ×1 at 0.1924 0.1190 0.8169; neighbours 1 B at 1.43 Å, 2 Mn at 1.94–2.21 Å, 1 Li at 1.98 Å
O ×1 at 0.4534 0.9878 0.3317; neighbours 1 B at 1.39 Å, 2 Mn at 1.93–2.19 Å, 1 Li at 1.95 Å
O ×1 at 0.8819 0.2792 0.9262; neighbours 1 B at 1.39 Å, 2 Mn at 2.01–2.09 Å, 1 Li at 2.16 Å
O ×1 at 0.1498 0.9105 0.4337; neighbours 1 B at 1.40 Å, 2 Mn at 1.92–1.95 Å
O ×1 at 0.8536 0.0855 0.5655; neighbours 1 B at 1.40 Å, 2 Mn at 1.90–1.99 Å
O ×1 at 0.0982 0.7241 0.0541; neighbours 1 B at 1.40 Å, 2 Mn at 1.91–2.07 Å
O ×1 at 0.5492 0.0028 0.6660; neighbours 1 B at 1.41 Å, 1 Li at 1.91 Å, 2 Mn at 1.92–2.17 Å
O ×1 at 0.8033 0.8683 0.1842; neighbours 1 B at 1.41 Å, 2 Mn at 1.88–2.17 Å
O ×1 at 0.0424 0.8016 0.6410; neighbours 1 B at 1.37 Å, 2 Li at 1.94 Å, 1 Mn at 2.07 Å
O ×1 at 0.5248 0.7623 0.3975; neighbours 1 B at 1.33 Å, 1 Li at 2.02 Å, 1 Mn at 2.04 Å
O ×1 at 0.7652 0.8712 0.8659; neighbours 1 B at 1.34 Å, 1 Li at 1.84 Å, 1 Mn at 2.02 Å
O ×1 at 0.7761 0.5766 0.1030; neighbours 1 B at 1.33 Å, 1 Li at 1.96 Å, 1 Mn at 2.01 Å
O ×1 at 0.3767 0.6212 0.5827; neighbours 1 B at 1.38 Å, 1 Li at 2.08 Å, 2 Mn at 2.10–2.19 Å
O ×1 at 0.2842 0.4032 0.1564; neighbours 1 B at 1.39 Å, 2 Mn at 1.89–2.13 Å
O ×1 at 0.9514 0.4365 0.3130; neighbours 1 B at 1.42 Å, 2 Mn at 1.90–2.17 Å
O ×1 at 0.6097 0.2301 0.0790; neighbours 1 B at 1.38 Å, 2 Mn at 1.90–2.07 Å
Volume 115.9 Å³ per formula unit, formation energy -2514 kJ/mol

### LiSnP3O9
Space group P-1 (No. 2), 56 atoms in the conventional cell
Cell: a = 9.459 Å, b = 10.073 Å, c = 10.133 Å, α = 108.73 °, β = 100.66 °, γ = 114.79 °
Li ×2 at 0.4070 0.0719 0.5699; neighbours 5 O at 1.87–2.19 Å
Li ×2 at 0.2924 0.8925 0.2631; neighbours 4 O at 1.88–2.02 Å
Sn ×2 at 0.2092 0.3493 0.1223; neighbours 4 O at 2.11–2.62 Å
Sn ×2 at 0.4240 0.6819 0.9829; neighbours 4 O at 2.10–2.71 Å
P ×2 at 0.7820 0.8240 0.6433; neighbours 4 O at 1.47–1.59 Å
P ×2 at 0.3024 0.3314 0.6790; neighbours 4 O at 1.47–1.60 Å
P ×2 at 0.0356 0.3726 0.7588; neighbours 4 O at 1.47–1.61 Å
P ×2 at 0.6301 0.1324 0.2433; neighbours 4 O at 1.48–1.59 Å
P ×2 at 0.1201 0.9440 0.8468; neighbours 4 O at 1.48–1.59 Å
P ×2 at 0.7432 0.3155 0.5640; neighbours 4 O at 1.48–1.59 Å
O ×2 at 0.6446 0.7834 0.3104; neighbours 1 P at 1.47 Å, 1 Li at 1.87 Å
O ×2 at 0.5123 0.9799 0.2456; neighbours 1 P at 1.48 Å, 2 Li at 1.96–2.19 Å
O ×2 at 0.7538 0.4695 0.6564; neighbours 1 P at 1.48 Å, 1 Sn at 2.24 Å
O ×2 at 0.3666 0.8381 0.4292; neighbours 1 P at 1.49 Å, 3 Li at 1.94–2.15 Å
O ×2 at 0.0735 0.6591 0.4016; neighbours 2 P at 1.59 Å
O ×2 at 0.7144 0.7391 0.7331; neighbours 1 P at 1.49 Å, 1 Sn at 2.11 Å
O ×2 at 0.7182 0.9277 0.6171; neighbours 1 P at 1.47 Å, 2 Li at 1.88–2.04 Å
O ×2 at 0.1583 0.5521 0.8449; neighbours 1 P at 1.49 Å, 1 Sn at 2.18 Å
O ×2 at 0.9263 0.2919 0.8288; neighbours 1 P at 1.47 Å, 1 Li at 1.88 Å
O ×2 at 0.1964 0.8590 0.7460; neighbours 2 P at 1.59 Å
O ×2 at 0.7550 0.8818 0.0513; neighbours 1 P at 1.48 Å, 2 Sn at 2.62–2.71 Å
O ×2 at 0.6933 0.2893 0.3954; neighbours 2 P at 1.59 Å
O ×2 at 0.1312 0.2795 0.7079; neighbours 2 P at 1.59 Å
O ×2 at 0.2480 0.3111 0.5115; neighbours 2 P at 1.59 Å
O ×2 at 0.5773 0.4892 0.2206; neighbours 1 P at 1.50 Å, 1 Sn at 2.22 Å
O ×2 at 0.0366 0.8374 0.9161; neighbours 1 P at 1.50 Å, 1 Sn at 2.15 Å
O ×2 at 0.9815 0.9310 0.7190; neighbours 2 P at 1.59 Å
O ×2 at 0.5676 0.1636 0.1176; neighbours 1 P at 1.48 Å, 1 Sn at 2.10 Å
Volume 192.6 Å³ per formula unit, formation energy -3172 kJ/mol

### Fe5O8F2
Space group P1 (No. 1), 30 atoms in the conventional cell
Cell: a = 4.571 Å, b = 5.421 Å, c = 12.470 Å, α = 100.92 °, β = 90.60 °, γ = 91.58 °
Fe ×1 at 0.4895 0.5037 0.0075; neighbours 5 O at 1.83–1.95 Å, 1 F at 2.12 Å
Fe ×1 at 0.4741 0.9044 0.5930; neighbours 5 O at 1.89–2.06 Å, 1 F at 2.04 Å
Fe ×1 at 0.4742 0.6861 0.8034; neighbours 5 O at 1.91–2.07 Å, 1 F at 2.05 Å
Fe ×1 at 0.5238 0.1026 0.3955; neighbours 5 O at 1.86–1.96 Å, 1 F at 2.16 Å
Fe ×1 at 0.5222 0.2854 0.1966; neighbours 5 O at 1.85–1.94 Å, 1 F at 2.15 Å
Fe ×1 at 0.9825 0.4171 0.6075; neighbours 5 O at 1.75–1.93 Å, 1 F at 2.01 Å
Fe ×1 at 0.9972 0.8131 0.1989; neighbours 5 O at 1.78–2.01 Å, 1 F at 1.97 Å
Fe ×1 at 0.0329 0.1916 0.7970; neighbours 4 O at 1.88–2.08 Å, 2 F at 2.02–2.05 Å
Fe ×1 at 0.9805 0.6289 0.4059; neighbours 4 O at 1.90–1.99 Å, 2 F at 2.02–2.06 Å
Fe ×1 at 0.0132 0.9710 0.9969; neighbours 5 O at 1.88–2.04 Å, 1 F at 2.02 Å
O ×1 at 0.8022 0.4570 0.7325; neighbours 3 Fe at 1.75–2.08 Å
O ×1 at 0.8149 0.0441 0.1410; neighbours 3 Fe at 1.78–2.00 Å
O ×1 at 0.8133 0.8623 0.3286; neighbours 3 Fe at 1.81–1.96 Å
O ×1 at 0.8059 0.6578 0.5466; neighbours 3 Fe at 1.83–2.06 Å
O ×1 at 0.6927 0.7337 0.9446; neighbours 3 Fe at 1.83–1.99 Å
O ×1 at 0.7058 0.1658 0.5323; neighbours 3 Fe at 1.86–2.01 Å
O ×1 at 0.6922 0.3628 0.3373; neighbours 3 Fe at 1.86–1.99 Å
O ×1 at 0.7025 0.5390 0.1381; neighbours 3 Fe at 1.85–2.01 Å
O ×1 at 0.2872 0.6420 0.6587; neighbours 3 Fe at 1.85–1.96 Å
O ×1 at 0.3134 0.0594 0.2636; neighbours 3 Fe at 1.86–2.00 Å
O ×1 at 0.3030 0.4329 0.8722; neighbours 3 Fe at 1.85–1.91 Å
O ×1 at 0.3167 0.2412 0.0646; neighbours 3 Fe at 1.86–2.04 Å
O ×1 at 0.3155 0.8553 0.4496; neighbours 3 Fe at 1.86–1.94 Å
O ×1 at 0.1903 0.9290 0.8591; neighbours 3 Fe at 1.88–1.92 Å
O ×1 at 0.2001 0.7419 0.0726; neighbours 3 Fe at 1.82–1.95 Å
O ×1 at 0.1854 0.1582 0.6539; neighbours 3 Fe at 1.88–1.98 Å
F ×1 at 0.7991 0.2386 0.9381; neighbours 3 Fe at 2.02–2.12 Å
F ×1 at 0.6828 0.9659 0.7411; neighbours 3 Fe at 2.02–2.05 Å
F ×1 at 0.1921 0.3587 0.4644; neighbours 3 Fe at 2.01–2.16 Å
F ×1 at 0.1947 0.5502 0.2589; neighbours 3 Fe at 1.97–2.15 Å
Volume 151.6 Å³ per formula unit, formation energy -2267 kJ/mol